Crystal structures of NaMg14Bi (computed, ±2 kcal/mol)

a) P-6m2, 376.8 Å³ per formula unit, energy above the lowest 6.8 kcal/mol
   Na: 12 Mg at 3.22–3.25 Å
   Mg: 10 to 12 Mg at 3.15–3.29 Å, 0 to 2 Na at 3.22–3.25 Å, 0 to 2 Bi at 3.22 Å
   Bi: 12 Mg at 3.22 Å

b) Amm2, 374.8 Å³ per formula unit, energy above the lowest 0.0 kcal/mol
   Na: 2 Bi at 3.19 Å, 10 Mg at 3.21–3.28 Å
   Mg: 8 to 12 Mg at 3.14–3.28 Å, 0 to 2 Bi at 3.20–3.26 Å, 0 to 2 Na at 3.21–3.28 Å
   Bi: 2 Na at 3.19 Å, 10 Mg at 3.20–3.26 Å


Relaxed crystal structures (±5 kJ/mol per atom)

Na2BiO3
Space group C2 (No. 5), 24 atoms in the conventional cell
Cell: a = 5.866 Å, b = 10.166 Å, c = 5.825 Å, β = 109.98 °
Na ×2 at 0.5000 0.3374 0.5000
Na ×2 at 0.0000 0.1590 0.5000
Na ×2 at 0.5000 0.0074 0.5000
Na ×2 at 0.5000 0.4989 0.0000
Bi ×2 at 0.0000 0.3319 0.0000
Bi ×2 at 0.5000 0.1664 0.0000
O ×4 at 0.7161 0.0161 0.2245
O ×4 at 0.7249 0.1714 0.7838
O ×4 at 0.2695 0.3120 0.7762
Volume 81.6 Å³ per formula unit, formation energy -864 kJ/mol

PrAlH6
Space group R-3m (No. 166), 24 atoms in the conventional cell
Cell: a = 6.348 Å, c = 6.142 Å
Pr ×3 at 0.0000 0.0000 0.5000
Al ×3 at 0.3333 0.6667 0.6667
H ×18 at 0.4276 0.2138 0.5115
Volume 71.4 Å³ per formula unit, formation energy -283 kJ/mol
Same arrangement of atoms: BaPbF6, BaSiF6, BaGeF6, KAsF6

Sr2MnUO6
Space group P2_1/c (No. 14), 20 atoms in the conventional cell
Cell: a = 5.808 Å, b = 5.884 Å, c = 10.046 Å, β = 125.06 °
Sr ×4 at 0.7605 0.4600 0.2514
U ×2 at 0.5000 0.0000 0.0000
Mn ×2 at 0.0000 0.0000 0.5000
O ×4 at 0.1726 0.7967 0.9587
O ×4 at 0.3382 0.9748 0.7551
O ×4 at 0.7484 0.7154 0.0458
Volume 140.5 Å³ per formula unit, formation energy -3072 kJ/mol

Sr2CoSbO6
Space group P-1 (No. 2), 10 atoms in the conventional cell
Cell: a = 5.101 Å, b = 5.418 Å, c = 5.675 Å, α = 117.43 °, β = 102.40 °, γ = 90.33 °
Sr ×2 at 0.2986 0.8268 0.6599
Co ×1 at 0.5000 0.5000 0.0000
Sb ×1 at 0.0000 0.5000 0.0000
O ×2 at 0.8231 0.6837 0.3052
O ×2 at 0.3026 0.3847 0.1935
O ×2 at 0.7097 0.1901 0.8875
Volume 135.0 Å³ per formula unit, formation energy -2153 kJ/mol

NaBa5Ga2Sb6
Space group Pnma (No. 62), 56 atoms in the conventional cell
Cell: a = 12.671 Å, b = 10.652 Å, c = 14.019 Å
Ba ×8 at 0.4190 0.0292 0.7525
Ba ×4 at 0.3366 0.2500 0.1840
Ba ×8 at 0.1709 0.5208 0.9634
Na ×4 at 0.0000 0.0000 0.5000
Ga ×4 at 0.1870 0.2500 0.8033
Ga ×4 at 0.0860 0.2500 0.5754
Sb ×4 at 0.0459 0.2500 0.1155
Sb ×8 at 0.1715 0.0586 0.6755
Sb ×4 at 0.3548 0.2500 0.9307
Sb ×4 at 0.0013 0.2500 0.9146
Sb ×4 at 0.6287 0.2500 0.1150
Volume 473.0 Å³ per formula unit, formation energy -1287 kJ/mol

Li3Mn3CrO8
Space group Cc (No. 9), 60 atoms in the conventional cell
Cell: a = 5.811 Å, b = 9.858 Å, c = 9.328 Å, β = 90.78 °
Li ×4 at 0.7304 0.0917 0.5571
Li ×4 at 0.2546 0.0904 0.5574
Li ×4 at 0.5038 0.3344 0.5556
Mn ×4 at 0.7487 0.0874 0.2854
Mn ×4 at 0.2538 0.0880 0.2857
Mn ×4 at 0.5019 0.3369 0.2880
Cr ×4 at 0.4991 0.1594 0.0119
O ×4 at 0.7431 0.0645 0.9078
O ×4 at 0.4999 0.0151 0.1641
O ×4 at 0.5281 0.1783 0.4020
O ×4 at 0.9754 0.9949 0.1744
O ×4 at 0.2387 0.0698 0.9075
O ×4 at 0.7346 0.2326 0.1476
O ×4 at 0.2810 0.2382 0.1571
O ×4 at 0.4989 0.3320 0.8950
Volume 133.6 Å³ per formula unit, formation energy -3085 kJ/mol


Crystal structures of Na4MgBi2O6 (±8 kJ/mol)

1) P1, 195.2 Å³ per formula unit, energy above the lowest 0.0 kJ/mol
   Na: 4 to 6 O at 2.29–2.94 Å
   Mg: 4 O at 1.98–2.02 Å
   Bi: 4 O at 2.03–2.91 Å
   O: 0 to 1 Mg at 1.98–2.02 Å, 1 to 2 Bi at 2.03–2.91 Å, 2 to 5 Na at 2.29–2.94 Å

2) P1, 202.6 Å³ per formula unit, energy above the lowest 44.3 kJ/mol
   Na: 4 to 5 O at 2.19–2.75 Å
   Mg: 4 O at 1.95–1.99 Å
   Bi: 3 O at 2.04–2.11 Å
   O: 0 to 1 Mg at 1.95–1.99 Å, 1 Bi at 2.04–2.11 Å, 2 to 4 Na at 2.19–2.75 Å

3) P1, 202.5 Å³ per formula unit, energy above the lowest 90.2 kJ/mol
   Na: 4 to 5 O at 2.26–2.99 Å
   Mg: 5 O at 1.97–2.22 Å
   Bi: 3 O at 2.04–2.13 Å
   O: 1 Bi at 2.04–2.13 Å, 0 to 1 Mg at 1.97–2.22 Å, 2 to 4 Na at 2.26–2.99 Å

4) P1, 195.5 Å³ per formula unit, energy above the lowest 157.0 kJ/mol
   Na: 5 O at 2.23–2.80 Å
   Mg: 4 O at 1.94–2.04 Å
   Bi: 4 to 5 O at 2.02–2.84 Å
   O: 0 to 1 Mg at 1.94–2.04 Å, 3 to 4 Na at 2.23–2.80 Å, 1 to 2 Bi at 2.02–2.84 Å

5) P1, 211.1 Å³ per formula unit, energy above the lowest 170.1 kJ/mol
   Na: 4 to 5 O at 2.25–2.84 Å
   Mg: 4 O at 1.94–2.05 Å
   Bi: 4 to 5 O at 2.04–2.90 Å
   O: 0 to 1 Mg at 1.94–2.05 Å, 1 to 2 Bi at 2.04–2.90 Å, 2 to 3 Na at 2.25–2.84 Å

6) P1, 205.5 Å³ per formula unit, energy above the lowest 114.9 kJ/mol
   Na: 4 to 5 O at 2.20–2.80 Å
   Mg: 4 O at 1.93–2.02 Å
   Bi: 3 to 4 O at 2.03–2.74 Å
   O: 0 to 1 Mg at 1.93–2.02 Å, 1 to 2 Bi at 2.03–2.74 Å, 2 to 4 Na at 2.20–2.80 Å


Na2LiBiR6 in Fm-3m (No. 225): R = F, Cl and Br (±0.03 eV per atom)

| compound | a (Å) | R–Li distance (Å) | energy of formation (eV per formula unit) |
| --- | --- | --- | --- |
| Na2LiBiF6 | 8.371 | 1.98 | -25.71 |
| Na2LiBiCl6 | 10.247 | 2.47 | -15.13 |
| Na2LiBiBr6 | 10.856 | 2.63 | -11.86 |


Crystal structures of NaBaBiNbO6 (±1.5 kcal/mol)

a) P1, 141.1 Å³ per formula unit, energy above the lowest 0.0 kcal/mol
   Ba: 11 to 12 O at 2.57–3.41 Å
   Na: 5 to 6 O at 2.33–2.93 Å
   Nb: 6 O at 1.85–2.39 Å
   Bi: 6 O at 2.04–2.53 Å
   O: 1 Nb at 1.85–2.39 Å, 1 Bi at 2.04–2.53 Å, 0 to 2 Na at 2.33–2.93 Å, 1 to 2 Ba at 2.57–3.41 Å
b) F-43m, 143.8 Å³ per formula unit, energy above the lowest 8.8 kcal/mol
   Ba: 12 O at 2.94 Å
   Na: 12 O at 2.94 Å
   Nb: 6 O at 1.97 Å
   Bi: 6 O at 2.18 Å
   O: 1 Nb at 1.97 Å, 1 Bi at 2.18 Å, 2 Ba at 2.94 Å, 2 Na at 2.94 Å


Crystal structures of BaSrBiNbO6 (±6 kJ/mol)

A) P1, 153.5 Å³ per formula unit, relative energy 0.0 kJ/mol
   Ba: 11 to 12 O at 2.60–3.63 Å
   Sr: 8 to 9 O at 2.44–3.37 Å
   Nb: 6 O at 1.86–2.24 Å
   Bi: 6 O at 2.13–2.69 Å
   O: 1 Nb at 1.86–2.24 Å, 1 Bi at 2.13–2.69 Å, 0 to 3 Sr at 2.44–3.37 Å, 1 to 3 Ba at 2.60–3.63 Å

B) F-43m, 153.9 Å³ per formula unit, relative energy 72.7 kJ/mol
   Ba: 12 O at 3.01 Å
   Sr: 12 O at 3.01 Å
   Nb: 6 O at 1.97 Å
   Bi: 6 O at 2.28 Å
   O: 1 Nb at 1.97 Å, 1 Bi at 2.28 Å, 2 Sr at 3.01 Å, 2 Ba at 3.01 Å


Crystal structures of BiNbO4 (±7 meV/atom)

a) P-1, 81.2 Å³ per formula unit, energy above the lowest 11 meV/atom
   Nb: 6 O at 1.83–2.23 Å
   Bi: 6 to 7 O at 2.15–2.79 Å
   O: 0 to 3 Bi at 2.15–2.79 Å, 1 to 2 Nb at 1.83–2.23 Å

b) Pnna, 82.4 Å³ per formula unit, energy above the lowest 0 meV/atom
   Nb: 6 O at 1.84–2.16 Å
   Bi: 6 O at 2.12–2.73 Å
   O: 1 to 2 Nb at 1.84–2.16 Å, 1 to 2 Bi at 2.12–2.73 Å

c) Cm, 91.0 Å³ per formula unit, energy above the lowest 88 meV/atom
   Nb: 6 O at 1.80–2.23 Å
   Bi: 5 O at 2.11–2.92 Å
   O: 1 to 2 Nb at 1.80–2.23 Å, 0 to 2 Bi at 2.11–2.92 Å


Relaxed crystal structures (±3 kJ/mol per atom)

BiNbO4
Space group Cm (No. 8), 12 atoms in the conventional cell
Cell: a = 11.588 Å, b = 3.911 Å, c = 4.026 Å, β = 94.34 °
Nb ×2; neighbours 6 O at 1.80–2.23 Å
Bi ×2; neighbours 5 O at 2.11–2.92 Å
O ×2; neighbours 2 Nb at 2.02 Å, 1 Bi at 2.28 Å
O ×2; neighbours 1 Nb at 1.88 Å, 2 Bi at 2.11–2.92 Å
O ×2; neighbours 1 Nb at 2.08 Å, 2 Bi at 2.20 Å
O ×2; neighbours 2 Nb at 1.80–2.23 Å
Volume 91.0 Å³ per formula unit, formation energy -1240 kJ/mol

---

BiNbO4
Space group P-1 (No. 2), 24 atoms in the conventional cell
Cell: a = 5.522 Å, b = 7.595 Å, c = 7.945 Å, α = 102.52 °, β = 90.22 °, γ = 92.98 °
Nb ×2; neighbours 6 O at 1.83–2.19 Å
Nb ×2; neighbours 6 O at 1.83–2.23 Å
Bi ×2; neighbours 7 O at 2.20–2.79 Å
Bi ×2; neighbours 6 O at 2.15–2.73 Å
O ×2; neighbours 3 Bi at 2.17–2.79 Å, 1 Nb at 2.17 Å
O ×2; neighbours 2 Nb at 1.96 Å, 1 Bi at 2.65 Å
O ×2; neighbours 2 Nb at 1.83–2.23 Å, 1 Bi at 2.73 Å
O ×2; neighbours 1 Nb at 1.99 Å, 3 Bi at 2.24–2.75 Å
O ×2; neighbours 2 Nb at 1.86–2.05 Å
O ×2; neighbours 1 Nb at 2.04 Å, 2 Bi at 2.15–2.32 Å
O ×2; neighbours 1 Nb at 1.90 Å, 2 Bi at 2.22–2.50 Å
O ×2; neighbours 2 Nb at 1.83–2.19 Å, 1 Bi at 2.61 Å
Volume 81.2 Å³ per formula unit, formation energy -1284 kJ/mol